# Crystal structure (calculated, ±0.03 eV per atom)

KMoO3
Space group Pm-3m (No. 221), 5 atoms in the conventional cell
Cell: a = 3.903 Å
K ×1 at 0.0000 0.0000 0.0000; neighbours 12 O at 2.76 Å
Mo ×1 at 0.5000 0.5000 0.5000; neighbours 6 O at 1.95 Å
O ×3 at 0.0000 0.5000 0.5000; neighbours 2 Mo at 1.95 Å, 4 K at 2.76 Å
Volume 59.4 Å³ per formula unit, formation energy −10.84 eV per formula unit